# Relaxed crystal structure (calculated, ±1.2 kcal/mol per atom)

Mg6NbV
Space group Amm2 (No. 38), 16 atoms in the conventional cell
Cell: a = 4.825 Å, b = 6.013 Å, c = 11.034 Å
Mg ×4; neighbours 8 Mg at 2.89–3.17 Å, 2 V at 2.91–3.37 Å, 2 Nb at 3.08 Å
Mg ×2; neighbours 10 Mg at 2.97–3.17 Å, 2 V at 3.01 Å
Mg ×4; neighbours 8 Mg at 2.90–3.21 Å, 2 Nb at 2.95–3.34 Å, 2 V at 3.10 Å
Mg ×2; neighbours 10 Mg at 2.97–3.21 Å, 2 Nb at 3.02 Å
Nb ×2; neighbours 2 V at 2.72 Å, 10 Mg at 2.95–3.34 Å
V ×2; neighbours 2 Nb at 2.72 Å, 10 Mg at 2.91–3.37 Å
Volume 160.1 Å³ per formula unit, formation energy 43 kcal/mol